Relaxed crystal structures (calculated, machine-learned potential, ±4 kJ/mol per atom)

Rb4MgCr4U4O24
Space group P1 (No. 1), 37 atoms in the conventional cell
Cell: a = 6.851 Å, b = 8.580 Å, c = 10.331 Å, α = 89.03 °, β = 73.69 °, γ = 86.63 °
Rb ×1 at 0.9782 0.3257 0.3866; neighbours 9 O at 2.62–3.48 Å
Rb ×1 at 0.0646 0.7110 0.0965; neighbours 9 O at 2.75–3.38 Å
Rb ×1 at 0.9593 0.2537 0.8455; neighbours 11 O at 2.94–3.50 Å
Rb ×1 at 0.0317 0.7475 0.6245; neighbours 10 O at 2.85–3.76 Å
Mg ×1 at 0.9004 0.0105 0.2769; neighbours 4 O at 1.94–2.03 Å
U ×1 at 0.4902 0.5249 0.3260; neighbours 7 O at 1.82–2.43 Å
U ×1 at 0.4892 0.0185 0.1789; neighbours 7 O at 1.92–2.49 Å
U ×1 at 0.5150 0.4756 0.6827; neighbours 7 O at 1.82–2.38 Å
U ×1 at 0.4854 0.9785 0.8227; neighbours 7 O at 1.82–2.38 Å
Cr ×1 at 0.5995 0.8420 0.4446; neighbours 5 O at 1.71–2.03 Å
Cr ×1 at 0.3915 0.3540 0.0605; neighbours 5 O at 1.59–1.91 Å
Cr ×1 at 0.4293 0.1509 0.5425; neighbours 5 O at 1.59–1.91 Å
Cr ×1 at 0.5942 0.6404 0.9524; neighbours 5 O at 1.58–1.92 Å
O ×1 at 0.8604 0.8279 0.3920; neighbours 1 Cr at 1.71 Å, 1 Mg at 1.94 Å, 2 Rb at 3.01–3.13 Å
O ×1 at 0.1550 0.3609 0.0722; neighbours 1 Cr at 1.59 Å, 3 Rb at 3.03–3.18 Å
O ×1 at 0.1985 0.1558 0.5400; neighbours 1 Cr at 1.59 Å, 3 Rb at 2.81–3.76 Å
O ×1 at 0.8318 0.6294 0.9336; neighbours 1 Cr at 1.58 Å, 3 Rb at 2.75–3.36 Å
O ×1 at 0.4940 0.8016 0.3062; neighbours 1 Cr at 1.82 Å, 2 U at 2.26–2.38 Å
O ×1 at 0.4403 0.2883 0.2169; neighbours 1 Cr at 1.81 Å, 2 U at 2.34–2.43 Å, 1 Rb at 3.16 Å
O ×1 at 0.4435 0.2083 0.7082; neighbours 1 Cr at 1.82 Å, 2 U at 2.33–2.37 Å, 1 Rb at 3.22 Å
O ×1 at 0.5424 0.7063 0.7986; neighbours 1 Cr at 1.80 Å, 2 U at 2.35–2.38 Å, 1 Rb at 3.37 Å
O ×1 at 0.2163 0.5489 0.4004; neighbours 1 U at 1.82 Å, 2 Rb at 2.62–2.85 Å
O ×1 at 0.7812 0.0094 0.1236; neighbours 1 U at 1.92 Å, 1 Mg at 1.98 Å, 2 Rb at 3.09–3.50 Å
O ×1 at 0.7926 0.4429 0.6378; neighbours 1 U at 1.83 Å, 3 Rb at 2.73–3.15 Å
O ×1 at 0.2105 0.9661 0.8818; neighbours 1 U at 1.82 Å, 2 Rb at 3.00–3.09 Å
O ×1 at 0.7601 0.9932 0.7632; neighbours 1 U at 1.82 Å, 2 Rb at 2.85–2.94 Å
O ×1 at 0.2387 0.5086 0.7397; neighbours 1 U at 1.82 Å, 2 Rb at 2.86–2.98 Å
O ×1 at 0.1947 0.0286 0.2353; neighbours 1 U at 1.93 Å, 1 Mg at 1.95 Å, 2 Rb at 3.09–3.38 Å
O ×1 at 0.7630 0.5071 0.2437; neighbours 1 U at 1.82 Å, 2 Rb at 2.77–2.87 Å
O ×1 at 0.5483 0.4351 0.9014; neighbours 2 Cr at 1.84–1.92 Å, 1 U at 2.35 Å, 1 Rb at 3.05 Å
O ×1 at 0.4690 0.9427 0.6022; neighbours 2 Cr at 1.83–1.91 Å, 1 U at 2.34 Å, 1 Rb at 3.47 Å
O ×1 at 0.5344 0.6421 0.5121; neighbours 1 Cr at 1.87 Å, 2 U at 2.23–2.29 Å, 1 Rb at 3.38 Å
O ×1 at 0.6074 0.0674 0.3804; neighbours 2 Cr at 1.90–2.03 Å, 1 Mg at 2.03 Å, 1 U at 2.49 Å, 1 Rb at 3.48 Å
O ×1 at 0.5011 0.8410 0.0216; neighbours 1 Cr at 1.88 Å, 2 U at 2.23–2.38 Å, 1 Rb at 3.14 Å
O ×1 at 0.5241 0.3420 0.4843; neighbours 1 Cr at 1.83 Å, 2 U at 2.30–2.35 Å, 1 Rb at 2.98 Å
O ×1 at 0.4849 0.1539 0.9952; neighbours 1 Cr at 1.86 Å, 2 U at 2.22–2.35 Å, 1 Rb at 3.34 Å
O ×1 at 0.4332 0.5592 0.1130; neighbours 2 Cr at 1.86–1.91 Å, 1 U at 2.35 Å, 1 Rb at 2.82 Å
Volume 581.9 Å³ per formula unit, formation energy −9492 kJ/mol

Li4Al3Ge3ClO12
Space group P-43n (No. 218), 46 atoms in the conventional cell
Cell: a = 8.558 Å
Li ×8 at 0.8287 0.8287 0.1713; neighbours 3 O at 2.00 Å, 1 Cl at 2.54 Å
Al ×6 at 0.0000 0.7500 0.5000; neighbours 4 O at 1.75 Å
Ge ×6 at 0.0000 0.5000 0.2500; neighbours 4 O at 1.74 Å
Cl ×2 at 0.0000 0.0000 0.0000; neighbours 4 Li at 2.54 Å
O ×24 at 0.3999 0.8629 0.8638; neighbours 1 Ge at 1.74 Å, 1 Al at 1.75 Å, 1 Li at 2.00 Å
Volume 313.4 Å³ per formula unit, formation energy −5790 kJ/mol
Same arrangement of atoms: Li4Be3P3ClO12, Li4Be3As3ClO12, Be3Zn4Si3SO12, Na4Al3Ge3ClO12

MgZnBi2TiO6
Space group P1 (No. 1), 11 atoms in the conventional cell
Cell: a = 5.125 Å, b = 5.487 Å, c = 6.274 Å, α = 77.41 °, β = 70.10 °, γ = 72.53 °
Mg ×1 at 0.0373 0.2863 0.5552; neighbours 5 O at 1.94–2.11 Å
Ti ×1 at 0.5628 0.4770 0.4088; neighbours 5 O at 1.83–2.02 Å
Zn ×1 at 0.8030 0.8873 0.4721; neighbours 6 O at 2.09–2.22 Å
Bi ×1 at 0.4517 0.0790 0.9718; neighbours 4 O at 2.21–2.88 Å
Bi ×1 at 0.1436 0.6900 0.9671; neighbours 4 O at 2.22–2.70 Å
O ×1 at 0.4083 0.1825 0.6099; neighbours 1 Mg at 1.94 Å, 1 Ti at 2.01 Å, 1 Zn at 2.22 Å, 1 Bi at 2.29 Å
O ×1 at 0.8974 0.2368 0.2965; neighbours 1 Ti at 1.84 Å, 1 Mg at 2.08 Å, 1 Zn at 2.10 Å, 1 Bi at 2.88 Å
O ×1 at 0.8932 0.9718 0.7448; neighbours 1 Mg at 2.05 Å, 1 Zn at 2.09 Å, 2 Bi at 2.21–2.25 Å
O ×1 at 0.6467 0.5598 0.6408; neighbours 1 Ti at 1.83 Å, 1 Mg at 2.09 Å, 1 Zn at 2.11 Å, 1 Bi at 2.70 Å
O ×1 at 0.7029 0.7815 0.2063; neighbours 1 Ti at 2.02 Å, 1 Zn at 2.14 Å, 2 Bi at 2.22–2.34 Å
O ×1 at 0.2031 0.5981 0.3546; neighbours 1 Ti at 1.88 Å, 1 Mg at 2.11 Å, 1 Zn at 2.19 Å, 1 Bi at 2.48 Å
Volume 156.9 Å³ per formula unit, formation energy −2108 kJ/mol